Crystal structure (calculated, from a machine-learned potential, ±0.7 kcal/mol per atom)

NaTiO2
Space group Fd-3m (No. 227), 64 atoms in the conventional cell
Cell: a = 8.764 Å
Na ×16; neighbours 6 O at 2.33 Å
Ti ×16; neighbours 6 O at 2.07 Å
O ×32; neighbours 3 Ti at 2.07 Å, 3 Na at 2.33 Å
Volume 42.1 Å³ per formula unit, formation energy -248 kcal/mol